Crystal structures (calculated, ±0.03 eV/atom)

Pb5Sb8S17
Space group C2/c (No. 15), 120 atoms in the conventional cell
Cell: a = 13.397 Å, b = 11.806 Å, c = 19.898 Å, β = 107.17 °
Sb ×8 at 0.0099 0.1934 0.5283
Sb ×8 at 0.2305 0.3085 0.9152
Sb ×8 at 0.9557 0.8750 0.8333
Sb ×8 at 0.0048 0.5186 0.8975
Pb ×4 at 0.0000 0.8239 0.2500
Pb ×8 at 0.2615 0.4140 0.5517
Pb ×8 at 0.7671 0.3720 0.1771
S ×8 at 0.3712 0.4740 0.4407
S ×8 at 0.1116 0.4220 0.8231
S ×8 at 0.3540 0.4960 0.2440
S ×8 at 0.8884 0.8604 0.1017
S ×8 at 0.1304 0.6874 0.9353
S ×8 at 0.1812 0.7327 0.6693
S ×8 at 0.8816 0.3099 0.8760
S ×8 at 0.8928 0.5841 0.9975
S ×4 at 0.0000 0.7394 0.7500
Volume 751.7 Å³ per formula unit, formation energy -0.380 eV/atom

Pb6Sb6S17
Space group P2_12_12 (No. 18), 58 atoms in the conventional cell
Cell: a = 15.205 Å, b = 22.860 Å, c = 3.975 Å
Sb ×4 at 0.8280 0.3986 0.4984
Sb ×4 at 0.4349 0.9290 0.5582
Sb ×4 at 0.5534 0.7607 0.5431
Pb ×4 at 0.1888 0.2947 0.9989
Pb ×4 at 0.0784 0.1273 0.9938
Pb ×4 at 0.8011 0.0374 0.9923
S ×4 at 0.4779 0.8467 0.9754
S ×4 at 0.2882 0.8853 0.4925
S ×2 at 0.0000 0.0000 0.7738
S ×4 at 0.6221 0.9963 0.9765
S ×4 at 0.1871 0.0531 0.4839
S ×4 at 0.4032 0.7218 0.5014
S ×4 at 0.9554 0.0706 0.4903
S ×4 at 0.0945 0.8094 0.0092
S ×4 at 0.7777 0.3342 0.0179
Volume 690.8 Å³ per formula unit, formation energy -0.372 eV/atom